Relaxed crystal structures (calculated, ±5 kJ/mol per atom)

Sc2Cu2In
Space group P4/mbm (No. 127), 10 atoms in the conventional cell
Cell: a = 7.181 Å, c = 3.452 Å
Sc ×4 at 0.1682 0.3318 0.0000; neighbours 6 Cu at 2.72 Å, 4 In at 3.18 Å, 7 Sc at 3.42–3.78 Å
In ×2 at 0.0000 0.0000 0.5000; neighbours 4 Cu at 2.84 Å, 8 Sc at 3.18 Å, 2 In at 3.45 Å
Cu ×4 at 0.3756 0.1244 0.5000; neighbours 1 Cu at 2.53 Å, 6 Sc at 2.72 Å, 2 In at 2.84 Å
Volume 89.0 Å³ per formula unit, formation energy -194 kJ/mol

MgZn2
Space group Cmcm (No. 63), 12 atoms in the conventional cell
Cell: a = 2.988 Å, b = 14.475 Å, c = 4.605 Å
Mg ×4 at 0.0000 0.8918 0.7500; neighbours 10 Zn at 2.82–2.90 Å, 2 Mg at 2.99 Å
Zn ×4 at 0.0000 0.5573 0.7500; neighbours 6 Zn at 2.79–2.99 Å, 6 Mg at 2.82–2.84 Å
Zn ×4 at 0.5000 0.7201 0.7500; neighbours 8 Zn at 2.79–2.99 Å, 4 Mg at 2.82–2.90 Å
Volume 49.8 Å³ per formula unit, formation energy -6 kJ/mol

Ni7UB4O16
Space group Pnnm (No. 58), 56 atoms in the conventional cell
Cell: a = 4.482 Å, b = 20.101 Å, c = 5.839 Å
U ×2 at 0.0000 0.0000 0.5000; neighbours 6 O at 1.92–2.22 Å
Ni ×8 at 0.9971 0.3706 0.2491; neighbours 6 O at 1.99–2.10 Å
Ni ×4 at 0.5003 0.7366 0.5000; neighbours 6 O at 1.95–2.12 Å
Ni ×2 at 0.5000 0.0000 0.0000; neighbours 6 O at 2.05–2.07 Å
B ×4 at 0.9305 0.0878 0.0000; neighbours 4 O at 1.42–1.54 Å
B ×4 at 0.5412 0.3067 0.0000; neighbours 3 O at 1.37–1.39 Å
O ×4 at 0.2786 0.3472 0.5000; neighbours 1 B at 1.47 Å, 3 Ni at 1.95–1.99 Å
O ×4 at 0.2534 0.8248 0.5000; neighbours 1 B at 1.37 Å, 3 Ni at 2.05–2.09 Å
O ×8 at 0.7968 0.7947 0.6995; neighbours 1 B at 1.39 Å, 3 Ni at 2.04–2.12 Å
O ×4 at 0.2527 0.5861 0.5000; neighbours 1 B at 1.42 Å, 3 Ni at 2.04–2.07 Å
O ×4 at 0.7093 0.9302 0.5000; neighbours 1 U at 1.92 Å, 2 Ni at 2.10 Å
O ×8 at 0.7086 0.5513 0.2953; neighbours 1 B at 1.54 Å, 2 Ni at 2.05–2.07 Å, 1 U at 2.22 Å
Volume 263.0 Å³ per formula unit, formation energy -5662 kJ/mol

FeN2S3Cl4
Space group P2_1/c (No. 14), 80 atoms in the conventional cell
Cell: a = 11.858 Å, b = 11.582 Å, c = 13.726 Å, β = 101.17 °
Fe ×4 at 0.0375 0.6409 0.2344; neighbours 4 Cl at 2.18–2.24 Å
Fe ×4 at 0.5603 0.1969 0.2711; neighbours 4 Cl at 2.18–2.23 Å
S ×4 at 0.7388 0.4659 0.4250; neighbours 2 N at 1.56 Å
S ×4 at 0.7722 0.0239 0.5467; neighbours 2 N at 1.57 Å
S ×4 at 0.8769 0.8608 0.0198; neighbours 1 N at 1.62 Å, 1 S at 2.16 Å
S ×4 at 0.7166 0.8775 0.0704; neighbours 1 N at 1.62 Å, 1 S at 2.16 Å
S ×4 at 0.6373 0.8420 0.4651; neighbours 1 N at 1.61 Å, 1 S at 2.16 Å
S ×4 at 0.2006 0.1492 0.5838; neighbours 1 N at 1.61 Å, 1 S at 2.16 Å
N ×4 at 0.6566 0.9547 0.5352; neighbours 2 S at 1.57–1.61 Å
N ×4 at 0.1457 0.0357 0.0608; neighbours 2 S at 1.57–1.62 Å
N ×4 at 0.3332 0.0152 0.0003; neighbours 2 S at 1.56–1.62 Å
N ×4 at 0.1522 0.4631 0.0203; neighbours 2 S at 1.57–1.61 Å
Cl ×4 at 0.1462 0.1951 0.3098; neighbours 1 Fe at 2.24 Å
Cl ×4 at 0.0274 0.0470 0.7215; neighbours 1 Fe at 2.18 Å
Cl ×4 at 0.1276 0.7790 0.6279; neighbours 1 Fe at 2.18 Å
Cl ×4 at 0.6267 0.6804 0.2946; neighbours 1 Fe at 2.23 Å
Cl ×4 at 0.3722 0.8392 0.3043; neighbours 1 Fe at 2.18 Å
Cl ×4 at 0.5737 0.2390 0.4293; neighbours 1 Fe at 2.20 Å
Cl ×4 at 0.3622 0.5295 0.2479; neighbours 1 Fe at 2.18 Å
Cl ×4 at 0.1041 0.8116 0.8888; neighbours 1 Fe at 2.18 Å
Volume 231.2 Å³ per formula unit, formation energy -214 kJ/mol

---

Relaxed crystal structures (±0.05 eV/atom)

### TlNdSe2
Space group R-3m (No. 166), 12 atoms in the conventional cell
Cell: a = 4.253 Å, c = 22.831 Å
Nd ×3 at 0.6667 0.3333 0.3333
Tl ×3 at 0.3333 0.6667 0.1667
Se ×6 at 0.0000 0.0000 0.2629
Volume 119.2 Å³ per formula unit, formation energy -1.532 eV/atom
Same arrangement of atoms: NaTaN2, TlBiS2, LaErSe2, KErS2

### CoMnN2
Space group R3m (No. 160), 12 atoms in the conventional cell
Cell: a = 3.019 Å, c = 14.793 Å
Mn ×3 at 0.3333 0.6667 0.4807
Co ×3 at 0.6667 0.3333 0.6427
N ×3 at 0.3333 0.6667 0.6007
N ×3 at 0.0000 0.0000 0.4381
Volume 38.9 Å³ per formula unit, formation energy -0.038 eV/atom
Same arrangement of atoms: ZnHgS2, ZnGeAs2, Zn2SeS, MnVN2

### SmRuGe
Space group Pnma (No. 62), 12 atoms in the conventional cell
Cell: a = 7.178 Å, b = 4.455 Å, c = 7.086 Å
Sm ×4 at 0.9804 0.2500 0.6863
Ge ×4 at 0.3032 0.2500 0.3936
Ru ×4 at 0.1504 0.2500 0.0659
Volume 56.6 Å³ per formula unit, formation energy -0.732 eV/atom

### ZnLa2Ti2O8
Space group P-4m2 (No. 115), 13 atoms in the conventional cell
Cell: a = 3.686 Å, c = 12.596 Å
La ×2 at 0.5000 0.0000 0.8840
Ti ×2 at 0.5000 0.0000 0.2925
Zn ×1 at 0.0000 0.0000 0.5000
O ×2 at 0.0000 0.0000 0.7459
O ×2 at 0.5000 0.5000 0.2489
O ×2 at 0.5000 0.0000 0.4342
O ×2 at 0.5000 0.0000 0.0754
Volume 171.2 Å³ per formula unit, formation energy -3.269 eV/atom

### Li7Sb2P7O24
Space group P-1 (No. 2), 80 atoms in the conventional cell
Cell: a = 5.152 Å, b = 12.362 Å, c = 15.007 Å, α = 85.06 °, β = 87.61 °, γ = 88.84 °
Li ×2 at 0.2216 0.4755 0.0480
Li ×2 at 0.1586 0.1150 0.1139
Li ×2 at 0.7807 0.9758 0.0567
Li ×2 at 0.8212 0.5608 0.1390
Li ×2 at 0.9923 0.4437 0.4215
Li ×2 at 0.9555 0.9389 0.4282
Li ×2 at 0.3246 0.2997 0.4967
Sb ×2 at 0.3370 0.2865 0.2766
Sb ×2 at 0.6759 0.8000 0.2783
P ×2 at 0.4693 0.2565 0.9865
P ×2 at 0.8170 0.3265 0.1213
P ×2 at 0.1999 0.8573 0.1305
P ×2 at 0.7069 0.0627 0.2524
P ×2 at 0.3287 0.5460 0.2549
P ×2 at 0.8144 0.1859 0.4020
P ×2 at 0.1296 0.6791 0.3970
O ×2 at 0.3202 0.1544 0.9931
O ×2 at 0.6592 0.6359 0.0308
O ×2 at 0.6239 0.2502 0.0757
O ×2 at 0.8339 0.4332 0.0654
O ×2 at 0.3044 0.7488 0.0898
O ×2 at 0.1626 0.9445 0.0572
O ×2 at 0.0690 0.2661 0.1321
O ×2 at 0.8421 0.0507 0.1647
O ×2 at 0.6778 0.3404 0.2136
O ×2 at 0.9432 0.8201 0.1777
O ×2 at 0.1882 0.5188 0.1739
O ×2 at 0.4386 0.1146 0.2477
O ×2 at 0.3985 0.8882 0.1953
O ×2 at 0.5993 0.5864 0.2374
O ×2 at 0.8794 0.1408 0.3056
O ×2 at 0.1600 0.6437 0.2966
O ×2 at 0.0115 0.2729 0.4100
O ×2 at 0.3090 0.4512 0.3302
O ×2 at 0.5381 0.2374 0.3930
O ×2 at 0.9753 0.7879 0.3826
O ×2 at 0.7136 0.9551 0.3151
O ×2 at 0.3916 0.6944 0.4319
O ×2 at 0.8318 0.0889 0.4688
O ×2 at 0.9594 0.5958 0.4498
Volume 475.7 Å³ per formula unit, formation energy -2.415 eV/atom

### Co3MnO8
Space group R-3m (No. 166), 36 atoms in the conventional cell
Cell: a = 5.569 Å, c = 13.739 Å
Mn ×3 at 0.3333 0.6667 0.1667
Co ×9 at 0.6667 0.8333 0.3333
O ×18 at 0.4839 0.9677 0.2558
O ×6 at 0.0000 0.0000 0.2641
Volume 123.0 Å³ per formula unit, formation energy -1.080 eV/atom
Same arrangement of atoms: Co3CrO8, Co3TeO8, Co3NiO8, Cr3TaS8